Lowest-energy products of mixtures of solids, 0 K (computed)

2 Re2O7 + 7 Zr ⟶ 4 Re + 7 ZrO2   -1225 ± 11 kcal/mol
CrTe3 + Li2Te: no products of lower energy found